Relaxed crystal structures (computed, ±1.2 kcal/mol per atom)

LiCr2P3O13
Space group C2/c (No. 15), 76 atoms in the conventional cell
Cell: a = 9.977 Å, b = 14.539 Å, c = 7.586 Å, β = 125.00 °
Li ×4 at 0.2500 0.7500 0.0000
Cr ×8 at 0.2499 0.9104 0.6883
P ×4 at 0.0000 0.9994 0.7500
P ×8 at 0.4373 0.7930 0.5323
O ×8 at 0.1341 0.7729 0.6522
O ×8 at 0.4534 0.5638 0.5638
O ×8 at 0.3156 0.8625 0.5130
O ×8 at 0.8513 0.9372 0.6725
O ×8 at 0.8472 0.5013 0.7423
O ×8 at 0.5868 0.8403 0.5614
O ×4 at 0.5000 0.7385 0.7500
Volume 225.3 Å³ per formula unit, formation energy -963 kcal/mol

WN
Space group R3m (No. 160), 6 atoms in the conventional cell
Cell: a = 2.889 Å, c = 9.585 Å
W ×3 at 0.6667 0.3333 0.3558
N ×3 at 0.6667 0.3333 0.5610
Volume 23.1 Å³ per formula unit, formation energy 0 kcal/mol

MgTi2
Space group Cmcm (No. 63), 12 atoms in the conventional cell
Cell: a = 2.976 Å, b = 15.257 Å, c = 4.913 Å
Mg ×4 at 0.0000 0.8910 0.2500
Ti ×4 at 0.0000 0.5637 0.2500
Ti ×4 at 0.5000 0.7230 0.2500
Volume 55.8 Å³ per formula unit, formation energy 12 kcal/mol

K5ThF9
Space group Cmc2_1 (No. 36), 60 atoms in the conventional cell
Cell: a = 7.808 Å, b = 12.672 Å, c = 10.528 Å
K ×8 at 0.2480 0.8976 0.1020
K ×8 at 0.2586 0.8606 0.4471
K ×4 at 0.5000 0.0776 0.2908
Th ×4 at 0.5000 0.6619 0.2490
F ×8 at 0.2758 0.2223 0.2319
F ×8 at 0.1828 0.0281 0.3154
F ×4 at 0.5000 0.0201 0.0404
F ×4 at 0.5000 0.7494 0.0486
F ×4 at 0.5000 0.4573 0.5846
F ×4 at 0.5000 0.3027 0.9626
F ×4 at 0.5000 0.1505 0.7768
Volume 260.4 Å³ per formula unit, formation energy -1208 kcal/mol

* * *

Relaxed crystal structures (±0.07 eV/atom)

### U2Co3Al9
Space group Cmcm (No. 63), 56 atoms in the conventional cell
Cell: a = 12.751 Å, b = 7.476 Å, c = 9.222 Å
U ×8 at 0.3392 0.3336 0.7500; neighbours 11 Al at 2.97–3.08 Å, 6 Co at 3.33–3.40 Å, 3 U at 4.10–4.38 Å
Al ×8 at 0.5000 0.8334 0.4535; neighbours 3 Co at 2.53–2.55 Å, 5 Al at 2.63–2.84 Å, 2 U at 3.05 Å
Al ×16 at 0.1681 0.1680 0.9281; neighbours 3 Co at 2.49–2.57 Å, 5 Al at 2.70–2.84 Å, 3 U at 2.97–3.00 Å
Al ×8 at 0.3931 0.0524 0.2500; neighbours 2 Co at 2.48 Å, 6 Al at 2.73–2.84 Å, 2 U at 2.97–3.08 Å
Al ×4 at 0.5000 0.6269 0.7500; neighbours 2 Co at 2.49 Å, 6 Al at 2.72–2.76 Å, 2 U at 3.00 Å
Co ×8 at 0.3283 0.0000 0.0000; neighbours 8 Al at 2.48–2.57 Å, 4 U at 3.38–3.40 Å
Co ×4 at 0.5000 0.5000 0.5000; neighbours 8 Al at 2.49–2.57 Å, 4 U at 3.33 Å
Volume 219.8 Å³ per formula unit, formation energy −0.431 eV/atom

### Sr8Cu8O17
Space group C2/m (No. 12), 66 atoms in the conventional cell
Cell: a = 15.583 Å, b = 7.758 Å, c = 8.025 Å, β = 119.01 °
Sr ×4 at 0.0000 0.2516 0.5000; neighbours 8 O at 2.53–2.65 Å
Sr ×8 at 0.8806 0.2382 1.0000; neighbours 9 O at 2.62–2.67 Å
Sr ×4 at 0.7500 0.7500 0.5000; neighbours 8 O at 2.53–2.64 Å
Cu ×4 at 0.5651 0.0000 0.2599; neighbours 4 O at 1.91–1.93 Å
Cu ×4 at 0.8109 0.0000 0.2526; neighbours 4 O at 1.89–1.94 Å
Cu ×4 at 0.6850 0.0000 0.7481; neighbours 4 O at 1.90–1.94 Å
Cu ×4 at 0.9345 0.0000 0.7366; neighbours 5 O at 1.85–2.04 Å
O ×4 at 0.5619 0.0000 0.7534; neighbours 2 Cu at 1.93 Å, 4 Sr at 2.62–2.67 Å
O ×8 at 0.8112 0.2500 0.2448; neighbours 2 Cu at 1.94 Å, 4 Sr at 2.64–2.67 Å
O ×8 at 0.9324 0.2544 0.7296; neighbours 2 Cu at 1.91–1.97 Å, 4 Sr at 2.53–2.66 Å
O ×4 at 0.9358 0.0000 0.2670; neighbours 2 Cu at 1.89–2.04 Å, 4 Sr at 2.55–2.64 Å
O ×2 at 0.0000 0.0000 0.0000; neighbours 2 Cu at 1.85 Å, 4 Sr at 2.62 Å
O ×4 at 0.6848 0.0000 0.2449; neighbours 2 Cu at 1.93 Å, 4 Sr at 2.64–2.66 Å
O ×4 at 0.8025 0.0000 0.7323; neighbours 2 Cu at 1.90–2.04 Å, 4 Sr at 2.54–2.64 Å
Volume 424.2 Å³ per formula unit, formation energy −1.897 eV/atom